## Na3LaTi2Nb2O12 polymorphs (calculated, ±3 kcal/mol)

A) Pc, 232.6 Å³ per formula unit, relative energy 0.0 kcal/mol; a = 7.747 Å, b = 7.682 Å, c = 10.994 Å, β = 134.7 °
   Na: 9 to 10 O at 2.33–3.03 Å
   La: 12 O at 2.47–3.14 Å
   Ti: 6 O at 1.78–2.16 Å
   Nb: 6 O at 1.84–2.16 Å
   O: 1 Ti at 1.78–2.16 Å, 1 Nb at 1.84–2.16 Å, 1 to 3 Na at 2.33–3.03 Å, 1 La at 2.47–3.14 Å

B) C2, 235.0 Å³ per formula unit, relative energy 2.2 kcal/mol; a = 7.649 Å, b = 7.914 Å, c = 7.764 Å, β = 90.1 °
   Na: 8 to 12 O at 2.38–3.01 Å
   La: 12 O at 2.44–3.07 Å
   Ti: 6 O at 1.80–2.17 Å
   Nb: 6 O at 1.85–2.17 Å
   O: 1 Nb at 1.85–2.17 Å, 1 Ti at 1.80–2.17 Å, 1 to 3 Na at 2.38–3.01 Å, 0 to 2 La at 2.44–3.07 Å


## Relaxed crystal structures (±1.2 kcal/mol per atom)

La3Nb8O24
Space group C2/m (No. 12), 70 atoms in the conventional cell
Cell: a = 15.645 Å, b = 7.804 Å, c = 8.839 Å, β = 116.24 °
La ×2 at 0.0000 0.5000 0.5000
La ×4 at 0.7517 0.5000 0.5004
Nb ×8 at 0.5582 0.7462 0.2397
Nb ×8 at 0.6881 0.7471 0.7602
O ×4 at 0.5756 0.5000 0.2827
O ×4 at 0.5659 0.0000 0.2570
O ×8 at 0.6280 0.7761 0.4998
O ×4 at 0.5000 0.2665 0.0000
O ×8 at 0.5578 0.7603 0.7315
O ×8 at 0.6944 0.2498 0.2772
O ×4 at 0.8149 0.0000 0.2775
O ×4 at 0.6860 0.0000 0.7378
O ×4 at 0.7500 0.7500 0.0000
Volume 483.9 Å³ per formula unit, formation energy -2505 kcal/mol

Li4B7ClO12
Space group R3c (No. 161), 144 atoms in the conventional cell
Cell: a = 8.533 Å, c = 20.869 Å
Li ×18 at 0.8557 0.7125 0.6735
Li ×6 at 0.0000 0.0000 0.3640
B ×6 at 0.0000 0.0000 0.5965
B ×18 at 0.1370 0.2737 0.4671
B ×18 at 0.1629 0.3347 0.5834
Cl ×6 at 0.0000 0.0000 0.7451
O ×18 at 0.0095 0.8453 0.5978
O ×18 at 0.0223 0.2080 0.4152
O ×18 at 0.0900 0.3369 0.5196
O ×18 at 0.2958 0.2723 0.4652
Volume 219.3 Å³ per formula unit, formation energy -1487 kcal/mol

RbSrB3H12
Space group Pna2_1 (No. 33), 68 atoms in the conventional cell
Cell: a = 8.362 Å, b = 7.628 Å, c = 11.552 Å
Rb ×4 at 0.5490 0.5235 0.2414
Sr ×4 at 0.5142 0.9904 0.9781
B ×4 at 0.7279 0.2974 0.9283
B ×4 at 0.3315 0.6763 0.0314
B ×4 at 0.5188 0.9072 0.7292
H ×4 at 0.7279 0.4543 0.9080
H ×4 at 0.8638 0.2385 0.9321
H ×4 at 0.6567 0.2223 0.8507
H ×4 at 0.6652 0.2724 0.0222
H ×4 at 0.3067 0.8059 0.0911
H ×4 at 0.4750 0.6603 0.0125
H ×4 at 0.2636 0.6947 0.9389
H ×4 at 0.2852 0.5467 0.0826
H ×4 at 0.6408 0.9250 0.7853
H ×4 at 0.5509 0.8137 0.6470
H ×4 at 0.4702 0.0512 0.6995
H ×4 at 0.4156 0.8374 0.7878
Volume 184.2 Å³ per formula unit, formation energy -169 kcal/mol


## CuLaNb2ClO7 polymorphs (±1.9 kcal/mol)

a) P4/mmm, 173.7 Å³ per formula unit, energy above the lowest 4.6 kcal/mol
   La: 12 O at 2.64–2.72 Å
   Nb: 6 O at 1.77–2.25 Å
   Cu: 2 O at 1.84 Å, 4 Cl at 2.72 Å
   Cl: 4 Cu at 2.72 Å
   O: 1 to 2 Nb at 1.77–2.25 Å, 0 to 4 La at 2.64–2.72 Å, 0 to 1 Cu at 1.84 Å

b) Pbam, 175.5 Å³ per formula unit, energy above the lowest 0.0 kcal/mol
   La: 12 O at 2.50–2.99 Å
   Nb: 6 O at 1.77–2.25 Å
   Cu: 2 O at 1.86 Å, 2 Cl at 2.37 Å
   Cl: 2 Cu at 2.37 Å
   O: 1 to 2 Nb at 1.77–2.25 Å, 0 to 4 La at 2.50–2.99 Å, 0 to 1 Cu at 1.86 Å

c) Pmm2, 175.1 Å³ per formula unit, energy above the lowest 3.2 kcal/mol
   La: 12 O at 2.64–2.76 Å
   Nb: 6 O at 1.77–2.23 Å
   Cu: 2 O at 1.85 Å, 2 Cl at 2.37 Å
   Cl: 2 Cu at 2.37 Å
   O: 1 to 2 Nb at 1.77–2.23 Å, 0 to 4 La at 2.64–2.76 Å, 0 to 1 Cu at 1.85 Å


## MgCuLaNb2ClO7 polymorphs (±8 kJ/mol)

1) P1, 186.3 Å³ per formula unit, relative energy 0.0 kJ/mol; a = 3.964 Å, b = 3.995 Å, c = 11.765 Å, α = 90.1 °, β = 90.2 °, γ = 90.0 °
   La: 12 O at 2.53–2.97 Å
   Mg: 3 O at 2.01–2.09 Å, 2 Cl at 2.41–2.47 Å
   Nb: 6 O at 1.76–2.23 Å
   Cu: 2 O at 1.87–2.03 Å, 2 Cl at 2.54 Å
   Cl: 2 Mg at 2.41–2.47 Å, 2 Cu at 2.54 Å
   O: 1 to 2 Nb at 1.76–2.23 Å, 0 to 4 La at 2.53–2.97 Å, 0 to 2 Mg at 2.01–2.09 Å, 0 to 1 Cu at 1.87–2.03 Å

2) Pmm2, 186.7 Å³ per formula unit, relative energy 1.0 kJ/mol; a = 3.961 Å, b = 4.005 Å, c = 11.768 Å
   La: 12 O at 2.54–2.96 Å
   Mg: 3 O at 2.01–2.09 Å, 2 Cl at 2.42 Å
   Nb: 6 O at 1.76–2.22 Å
   Cu: 2 O at 1.85–1.98 Å, 4 Cl at 2.85 Å
   Cl: 2 Mg at 2.42 Å, 4 Cu at 2.85 Å
   O: 1 to 2 Nb at 1.76–2.22 Å, 0 to 4 La at 2.54–2.96 Å, 0 to 1 Cu at 1.85–1.98 Å, 0 to 2 Mg at 2.01–2.09 Å


## Ba4LaTiNb3O15 polymorphs (±16 kJ/mol)

a) P3m1, 326.9 Å³ per formula unit, energy above the lowest 0.0 kJ/mol; a = 5.705 Å, c = 11.598 Å
   Ba: 12 O at 2.71–3.18 Å
   La: 12 O at 2.53–2.86 Å
   Ti: 6 O at 1.92–2.03 Å
   Nb: 6 O at 1.84–2.22 Å
   O: 1 to 2 Nb at 1.84–2.22 Å, 2 to 4 Ba at 2.71–3.18 Å, 0 to 2 La at 2.53–2.86 Å, 0 to 1 Ti at 1.92–2.03 Å

b) P3, 323.7 Å³ per formula unit, energy above the lowest 34.5 kJ/mol; a = 5.705 Å, c = 11.485 Å
   Ba: 12 O at 2.74–2.97 Å
   La: 12 O at 2.50–3.31 Å
   Ti: 6 O at 1.88–2.11 Å
   Nb: 6 O at 1.87–2.18 Å
   O: 1 to 2 Nb at 1.87–2.18 Å, 0 to 2 La at 2.50–3.31 Å, 2 to 4 Ba at 2.74–2.97 Å, 0 to 1 Ti at 1.88–2.11 Å


## Relaxed crystal structures (±3 kJ/mol per atom)

Na2La2Nb6Si7S5O48
Space group P1 (No. 1), 210 atoms in the conventional cell
Cell: a = 8.731 Å, b = 14.965 Å, c = 23.485 Å, α = 90.17 °, β = 90.08 °, γ = 90.17 °
Na: neighbours 5 to 6 O at 2.24–2.92 Å
La: neighbours 6 to 8 O at 2.20–3.39 Å
Nb: neighbours 6 O at 1.82–2.34 Å
Si: neighbours 4 O at 1.56–1.71 Å
S: neighbours 4 O at 1.44–1.51 Å
O: neighbours 0 to 1 Si at 1.56–1.71 Å, 0 to 1 Na at 2.24–2.92 Å, 0 to 2 La at 2.20–3.39 Å, 0 to 1 Nb at 1.82–2.34 Å, 0 to 1 S at 1.44–1.51 Å
Volume 1022.9 Å³ per formula unit, formation energy -17426 kJ/mol

Na2La4Nb4Si5S7O48
Space group P1 (No. 1), 210 atoms in the conventional cell
Cell: a = 8.856 Å, b = 14.920 Å, c = 23.950 Å, α = 89.31 °, β = 89.75 °, γ = 89.70 °
Na: neighbours 6 O at 2.22–3.04 Å
La: neighbours 6 to 8 O at 2.17–3.23 Å
Nb: neighbours 6 O at 1.81–2.30 Å
Si: neighbours 4 O at 1.55–1.75 Å
S: neighbours 4 O at 1.43–1.52 Å
O: neighbours 0 to 1 Si at 1.55–1.75 Å, 0 to 1 Na at 2.22–3.04 Å, 0 to 2 La at 2.17–3.23 Å, 0 to 1 Nb at 1.81–2.30 Å, 0 to 1 S at 1.43–1.52 Å
Volume 1054.8 Å³ per formula unit, formation energy -16826 kJ/mol

Na2LaNb3Si4S2O24
Space group P1 (No. 1), 108 atoms in the conventional cell
Cell: a = 8.808 Å, b = 8.871 Å, c = 22.684 Å, α = 91.60 °, β = 90.09 °, γ = 119.65 °
Na: neighbours 5 to 6 O at 2.23–3.04 Å
La: neighbours 6 O at 2.26–2.53 Å
Nb: neighbours 6 O at 1.84–2.38 Å
Si: neighbours 4 O at 1.56–1.72 Å
S: neighbours 4 O at 1.44–1.51 Å
O: neighbours 0 to 1 Si at 1.56–1.72 Å, 0 to 1 Nb at 1.84–2.38 Å, 0 to 1 S at 1.44–1.51 Å, 0 to 1 Na at 2.23–3.04 Å, 0 to 1 La at 2.26–2.53 Å
Volume 513.2 Å³ per formula unit, formation energy -9206 kJ/mol


## Li3La5Ti6Nb2O26 polymorphs (±30 kJ/mol)

1) P2/c, 514.0 Å³ per formula unit, relative energy 20.8 kJ/mol; a = 17.546 Å, b = 5.441 Å, c = 10.892 Å, β = 98.7 °
   Li: 4 O at 1.96–2.17 Å
   La: 12 O at 2.53–2.98 Å
   Ti: 6 O at 1.73–2.28 Å
   Nb: 6 O at 1.80–2.27 Å
   O: 0 to 2 Ti at 1.73–2.28 Å, 0 to 4 La at 2.53–2.98 Å, 0 to 1 Nb at 1.80–2.27 Å, 0 to 3 Li at 1.96–2.17 Å
2) P2, 513.7 Å³ per formula unit, relative energy 0.0 kJ/mol; a = 5.419 Å, b = 5.435 Å, c = 17.647 Å, β = 98.8 °
   Li: 4 O at 1.92–2.16 Å
   La: 12 O at 2.42–3.15 Å
   Ti: 6 O at 1.73–2.32 Å
   Nb: 6 O at 1.80–2.31 Å
   O: 0 to 2 Ti at 1.73–2.32 Å, 0 to 1 Nb at 1.80–2.31 Å, 0 to 4 La at 2.42–3.15 Å, 0 to 3 Li at 1.92–2.16 Å


## Li5La3Nb2O12 polymorphs (±7 meV/atom)

1) P1, 257.9 Å³ per formula unit, energy above the lowest 6 meV/atom; a = 11.012 Å, b = 11.012 Å, c = 11.039 Å, α = 109.6 °, β = 109.6 °, γ = 109.2 °
   Li: 4 to 5 O at 1.79–2.44 Å
   La: 8 O at 2.38–2.75 Å
   Nb: 6 O at 1.93–2.07 Å
   O: 1 to 3 Li at 1.79–2.44 Å, 1 Nb at 1.93–2.07 Å, 2 La at 2.38–2.75 Å

2) Cc, 257.9 Å³ per formula unit, energy above the lowest 0 meV/atom; a = 17.955 Å, b = 12.708 Å, c = 12.709 Å, β = 134.7 °
   Li: 4 O at 1.82–2.36 Å
   La: 8 O at 2.43–2.79 Å
   Nb: 6 O at 1.92–2.10 Å
   O: 1 to 3 Li at 1.82–2.36 Å, 1 Nb at 1.92–2.10 Å, 2 La at 2.43–2.79 Å

3) Ia-3d, 271.8 Å³ per formula unit, energy above the lowest 343 meV/atom; a = 12.956 Å
   Li: 4 to 6 O at 2.05–2.12 Å
   La: 8 O at 2.45–2.56 Å
   Nb: 6 O at 2.01 Å
   O: 1 Nb at 2.01 Å, 2 Li at 2.05–2.12 Å, 2 La at 2.45–2.56 Å

4) P1, 257.5 Å³ per formula unit, energy above the lowest 1 meV/atom; a = 11.002 Å, b = 11.012 Å, c = 11.017 Å, α = 109.5 °, β = 109.6 °, γ = 109.1 °
   Li: 4 to 5 O at 1.80–2.42 Å
   La: 8 O at 2.39–2.78 Å
   Nb: 6 O at 1.92–2.10 Å
   O: 1 to 3 Li at 1.80–2.42 Å, 1 Nb at 1.92–2.10 Å, 2 La at 2.39–2.78 Å

5) P1, 258.5 Å³ per formula unit, energy above the lowest 10 meV/atom; a = 11.009 Å, b = 11.017 Å, c = 11.037 Å, α = 110.0 °, β = 109.5 °, γ = 108.6 °
   Li: 4 to 5 O at 1.79–2.48 Å
   La: 8 O at 2.39–2.77 Å
   Nb: 6 O at 1.93–2.09 Å
   O: 1 Nb at 1.93–2.09 Å, 1 to 3 Li at 1.79–2.48 Å, 2 La at 2.39–2.77 Å